Crystal structures (calculated, machine-learned potential, ±5 kJ/mol per atom)

### KScS2O8
Space group P-3 (No. 147), 12 atoms in the conventional cell
Cell: a = 4.969 Å, c = 7.814 Å
K ×1 at 0.0000 0.0000 0.5000; neighbours 12 O at 2.95–3.12 Å
Sc ×1 at 0.0000 0.0000 0.0000; neighbours 6 O at 2.07 Å
S ×2 at 0.6667 0.3333 0.7720; neighbours 4 O at 1.44–1.48 Å
O ×6 at 0.7191 0.0847 0.8386; neighbours 1 S at 1.48 Å, 1 Sc at 2.07 Å, 1 K at 3.12 Å
O ×2 at 0.6667 0.3333 0.5879; neighbours 1 S at 1.44 Å, 3 K at 2.95 Å
Volume 167.1 Å³ per formula unit, formation energy -2692 kJ/mol

### NaH4ClO6
Space group P-1 (No. 2), 24 atoms in the conventional cell
Cell: a = 6.074 Å, b = 6.926 Å, c = 7.447 Å, α = 64.29 °, β = 84.23 °, γ = 68.62 °
Na ×2 at 0.7940 0.8918 0.4820; neighbours 6 O at 2.35–2.42 Å, 2 Cl at 3.42–3.49 Å
H ×2 at 0.5623 0.8208 0.8524; neighbours 1 O at 0.96 Å
H ×2 at 0.5565 0.0670 0.7733; neighbours 1 O at 0.97 Å
H ×2 at 0.7320 0.3839 0.3515; neighbours 1 O at 0.96 Å
H ×2 at 0.8553 0.3059 0.1931; neighbours 1 O at 0.97 Å
Cl ×2 at 0.7741 0.3589 0.7775; neighbours 4 O at 1.43–1.45 Å, 2 Na at 3.42–3.49 Å
O ×2 at 0.7161 0.5426 0.5782; neighbours 1 Cl at 1.44 Å, 1 Na at 2.42 Å
O ×2 at 0.5693 0.2925 0.8445; neighbours 1 Cl at 1.45 Å
O ×2 at 0.9697 0.1663 0.7759; neighbours 1 Cl at 1.43 Å, 1 Na at 2.37 Å
O ×2 at 0.8314 0.4390 0.9087; neighbours 1 Cl at 1.44 Å
O ×2 at 0.5497 0.9557 0.7304; neighbours 2 H at 0.96 Å, 2 Na at 2.35–2.36 Å
O ×2 at 0.8437 0.2521 0.3361; neighbours 2 H at 0.96 Å, 2 Na at 2.35–2.37 Å
Volume 131.1 Å³ per formula unit, formation energy -1049 kJ/mol

### Cs3Cr20Se32
Space group P-1 (No. 2), 55 atoms in the conventional cell
Cell: a = 10.860 Å, b = 11.505 Å, c = 11.603 Å, α = 68.73 °, β = 81.72 °, γ = 62.41 °
Cs ×2 at 0.2719 0.2283 0.7717; neighbours 10 Se at 3.44–3.86 Å
Cs ×1 at 0.0000 0.5000 0.5000; neighbours 10 Se at 3.56–3.70 Å
Cr ×2 at 0.4567 0.3648 0.1237; neighbours 6 Se at 2.45–2.61 Å
Cr ×2 at 0.2077 0.6114 0.8741; neighbours 6 Se at 2.47–2.62 Å
Cr ×2 at 0.9565 0.8616 0.6230; neighbours 6 Se at 2.47–2.63 Å
Cr ×2 at 0.7060 0.1139 0.3722; neighbours 6 Se at 2.47–2.63 Å
Cr ×2 at 0.8394 0.0702 0.7634; neighbours 6 Se at 2.47–2.60 Å
Cr ×2 at 0.5895 0.3203 0.5141; neighbours 6 Se at 2.48–2.60 Å
Cr ×2 at 0.3374 0.5706 0.2641; neighbours 6 Se at 2.47–2.61 Å
Cr ×2 at 0.0876 0.8210 0.0135; neighbours 6 Se at 2.47–2.60 Å
Cr ×2 at 0.8749 0.6252 0.8747; neighbours 6 Se at 2.51 Å
Cr ×2 at 0.6252 0.8748 0.6250; neighbours 6 Se at 2.51 Å
Se ×2 at 0.6547 0.3643 0.9757; neighbours 5 Cr at 2.55–2.62 Å
Se ×2 at 0.4045 0.6138 0.7253; neighbours 5 Cr at 2.55–2.62 Å
Se ×2 at 0.1540 0.8657 0.4755; neighbours 5 Cr at 2.55–2.63 Å
Se ×2 at 0.9041 0.1162 0.2257; neighbours 5 Cr at 2.55–2.62 Å
Se ×2 at 0.9861 0.3652 0.9769; neighbours 4 Cr at 2.50–2.58 Å, 1 Cs at 3.72 Å
Se ×2 at 0.7366 0.6148 0.7262; neighbours 4 Cr at 2.51–2.57 Å, 1 Cs at 3.70 Å
Se ×2 at 0.4859 0.8649 0.4767; neighbours 4 Cr at 2.50–2.58 Å, 1 Cs at 3.72 Å
Se ×2 at 0.2361 0.1148 0.2267; neighbours 4 Cr at 2.50–2.58 Å
Se ×2 at 0.9093 0.2499 0.7570; neighbours 3 Cr at 2.49 Å, 2 Cs at 3.70–3.85 Å
Se ×2 at 0.6574 0.5014 0.5061; neighbours 3 Cr at 2.48 Å, 2 Cs at 3.70–3.86 Å
Se ×2 at 0.4054 0.7506 0.2567; neighbours 3 Cr at 2.47 Å, 1 Cs at 3.58 Å
Se ×2 at 0.1579 0.9989 0.0082; neighbours 3 Cr at 2.47 Å, 1 Cs at 3.58 Å
Se ×2 at 0.1815 0.1418 0.5268; neighbours 3 Cr at 2.47–2.52 Å, 2 Cs at 3.56–3.71 Å
Se ×2 at 0.9292 0.3943 0.2746; neighbours 3 Cr at 2.47–2.52 Å, 2 Cs at 3.56–3.71 Å
Se ×2 at 0.6786 0.6434 0.0225; neighbours 3 Cr at 2.45–2.51 Å, 1 Cs at 3.44 Å
Se ×2 at 0.4326 0.8890 0.7765; neighbours 3 Cr at 2.45–2.51 Å, 1 Cs at 3.44 Å
Volume 1196.7 Å³ per formula unit, formation energy -4410 kJ/mol

### TiVSe4
Space group P2/m (No. 10), 6 atoms in the conventional cell
Cell: a = 5.939 Å, b = 3.421 Å, c = 6.001 Å, β = 90.01 °
Ti ×1 at 0.0000 0.0000 0.0000; neighbours 6 Se at 2.53 Å
V ×1 at 0.5000 0.5000 0.0000; neighbours 6 Se at 2.50 Å
Se ×2 at 0.6625 0.0000 0.7424; neighbours 2 V at 2.50 Å, 1 Ti at 2.53 Å
Se ×2 at 0.1702 0.5000 0.7395; neighbours 1 V at 2.51 Å, 2 Ti at 2.53 Å
Volume 121.9 Å³ per formula unit, formation energy -573 kJ/mol

### NiNF3
Space group P3m1 (No. 156), 30 atoms in the conventional cell
Cell: a = 5.557 Å, c = 13.502 Å
Ni ×1 at 0.6667 0.3333 0.5000; neighbours 6 F at 1.86–1.94 Å
Ni ×1 at 0.6667 0.3333 0.9993; neighbours 6 F at 2.02–2.05 Å
Ni ×1 at 0.0000 0.0000 0.6477; neighbours 6 F at 1.92–2.06 Å
Ni ×1 at 0.3333 0.6667 0.3525; neighbours 6 F at 1.85–2.02 Å
Ni ×1 at 0.3333 0.6667 0.1544; neighbours 6 F at 1.79 Å
Ni ×1 at 0.0000 0.0000 0.8468; neighbours 6 F at 1.77–1.79 Å
N ×1 at 0.6667 0.3333 0.2462
N ×1 at 0.6667 0.3333 0.7503
N ×1 at 0.0000 0.0000 0.3843
N ×1 at 0.3333 0.6667 0.6182
N ×1 at 0.3333 0.6667 0.9074
N ×1 at 0.0000 0.0000 0.0964
F ×3 at 0.1931 0.8069 0.2415; neighbours 2 Ni at 1.79–2.02 Å
F ×3 at 0.1408 0.8592 0.7628; neighbours 2 Ni at 1.77–2.06 Å
F ×3 at 0.5022 0.4978 0.4174; neighbours 2 Ni at 1.85–1.94 Å
F ×3 at 0.8290 0.1710 0.5747; neighbours 2 Ni at 1.86–1.92 Å
F ×3 at 0.8452 0.1548 0.9206; neighbours 2 Ni at 1.79–2.02 Å
F ×3 at 0.4884 0.5116 0.0819; neighbours 2 Ni at 1.79–2.05 Å
Volume 60.2 Å³ per formula unit, formation energy -139 kJ/mol

### K2H4SiN2O2
Space group P2_1/c (No. 14), 44 atoms in the conventional cell
Cell: a = 6.587 Å, b = 9.893 Å, c = 7.541 Å, β = 90.86 °
K ×4 at 0.1524 0.5648 0.3399; neighbours 5 O at 2.79–3.17 Å, 2 N at 2.83–2.92 Å
K ×4 at 0.1633 0.1937 0.5246; neighbours 4 O at 2.70–2.85 Å, 4 N at 2.98–3.12 Å
Si ×4 at 0.7114 0.4232 0.2461; neighbours 2 O at 1.60 Å, 2 N at 1.77 Å
H ×4 at 0.5568 0.8782 0.0558; neighbours 1 N at 1.02 Å
H ×4 at 0.5526 0.7615 0.2128; neighbours 1 N at 1.02 Å
H ×4 at 0.2451 0.8126 0.5331; neighbours 1 N at 1.02 Å
H ×4 at 0.4144 0.9310 0.5549; neighbours 1 N at 1.01 Å
N ×4 at 0.4724 0.1386 0.8134; neighbours 2 H at 1.02 Å, 1 Si at 1.77 Å, 3 K at 2.92–3.09 Å
N ×4 at 0.2861 0.9054 0.4868; neighbours 2 H at 1.01 Å, 1 Si at 1.77 Å, 3 K at 2.83–3.12 Å
O ×4 at 0.1015 0.8334 0.1817; neighbours 1 Si at 1.61 Å, 5 K at 2.70–2.93 Å
O ×4 at 0.2806 0.0795 0.1993; neighbours 1 Si at 1.60 Å, 4 K at 2.71–3.17 Å
Volume 122.8 Å³ per formula unit, formation energy -1345 kJ/mol

### Sr15Ti23O61
Space group P1 (No. 1), 198 atoms in the conventional cell
Cell: a = 5.567 Å, b = 23.105 Å, c = 29.810 Å, α = 89.95 °, β = 89.54 °, γ = 89.99 °
Sr: neighbours 11 to 12 O at 2.53–3.38 Å
Ti: neighbours 4 to 6 O at 1.78–2.21 Å, 0 to 1 Ti at 2.80–2.82 Å
O: neighbours 2 Ti at 1.78–2.21 Å, 0 to 4 Sr at 2.53–3.38 Å
Volume 1917.2 Å³ per formula unit, formation energy -31898 kJ/mol

### Li2Al2P2O9F
Space group P1 (No. 1), 16 atoms in the conventional cell
Cell: a = 5.036 Å, b = 5.131 Å, c = 6.963 Å, α = 107.15 °, β = 107.47 °, γ = 99.23 °
Li ×1 at 0.7286 0.3851 0.7937; neighbours 5 O at 1.94–2.29 Å
Li ×1 at 0.2816 0.6324 0.2641; neighbours 1 F at 1.93 Å, 4 O at 1.98–2.21 Å
Al ×1 at 0.0028 0.0008 0.9994; neighbours 5 O at 1.82–1.92 Å, 1 F at 1.84 Å
Al ×1 at 0.9969 0.9970 0.4936; neighbours 1 F at 1.85 Å, 5 O at 1.85–1.90 Å
P ×1 at 0.6753 0.3499 0.2431; neighbours 4 O at 1.51–1.54 Å
P ×1 at 0.3204 0.6458 0.7480; neighbours 4 O at 1.53 Å
O ×1 at 0.1161 0.6780 0.8737; neighbours 1 P at 1.54 Å, 1 Al at 1.89 Å, 1 Li at 2.07 Å
O ×1 at 0.8847 0.3280 0.1202; neighbours 1 P at 1.54 Å, 1 Al at 1.92 Å, 2 Li at 2.08–2.29 Å
O ×1 at 0.7014 0.6630 0.3610; neighbours 1 P at 1.54 Å, 1 Al at 1.85 Å, 1 Li at 1.98 Å
O ×1 at 0.2967 0.3299 0.6425; neighbours 1 P at 1.54 Å, 1 Al at 1.86 Å, 1 Li at 2.04 Å
O ×1 at 0.3615 0.2378 0.0860; neighbours 1 P at 1.52 Å, 1 Al at 1.82 Å, 1 Li at 2.21 Å
O ×1 at 0.6362 0.7675 0.9031; neighbours 1 P at 1.53 Å, 1 Al at 1.83 Å, 1 Li at 2.07 Å
O ×1 at 0.2564 0.7847 0.5787; neighbours 1 P at 1.53 Å, 1 Al at 1.90 Å, 1 Li at 2.15 Å
O ×1 at 0.7387 0.1932 0.3976; neighbours 1 P at 1.51 Å, 1 Al at 1.86 Å
O ×1 at 0.9059 0.0753 0.7430; neighbours 2 Al at 1.87 Å, 1 Li at 1.94 Å
F ×1 at 0.0968 0.9313 0.2523; neighbours 2 Al at 1.84 Å, 1 Li at 1.93 Å
Volume 157.8 Å³ per formula unit, formation energy -4422 kJ/mol

---

Polymorphs of LaScO3 (±7 meV/atom)

a) Pm-3m, 65.5 Å³ per formula unit, energy above the lowest 187 meV/atom; a = 4.031 Å
   La (0.000, 0.000, 0.000): 12 O at 2.85 Å
   Sc (0.500, 0.500, 0.500): 6 O at 2.02 Å
   O (0.000, 0.500, 0.500): 2 Sc at 2.02 Å, 4 La at 2.85 Å

b) Pnma, 65.9 Å³ per formula unit, energy above the lowest 0 meV/atom; a = 5.783 Å, b = 8.060 Å, c = 5.656 Å
   La (0.454, 0.750, 0.011): 10 O at 2.39–3.40 Å
   Sc (0.000, 0.500, 0.000): 6 O at 2.09 Å
   O (0.032, 0.750, 0.903): 2 Sc at 2.10 Å, 4 La at 2.39–3.40 Å
   O (0.795, 0.448, 0.704): 2 Sc at 2.09 Å, 3 La at 2.42–2.87 Å

---

Crystal structures (±0.03 eV/atom)

Na2LaScSiS2O12
Space group P1 (No. 1), 114 atoms in the conventional cell
Cell: a = 8.898 Å, b = 8.948 Å, c = 22.212 Å, α = 89.83 °, β = 89.44 °, γ = 61.11 °
Na: neighbours 5 to 8 O at 2.22–2.92 Å
La: neighbours 7 to 9 O at 2.25–3.35 Å
Sc: neighbours 6 to 7 O at 1.93–2.39 Å
Si: neighbours 4 O at 1.60–1.66 Å
S: neighbours 4 O at 1.44–1.51 Å
O: neighbours 0 to 1 S at 1.44–1.51 Å, 0 to 1 Sc at 1.93–2.39 Å, 0 to 3 Na at 2.22–2.92 Å, 0 to 2 La at 2.25–3.35 Å, 0 to 1 Si at 1.60–1.66 Å
Volume 258.1 Å³ per formula unit, formation energy -2.631 eV/atom

Na2La4Sc4SiS11O48
Space group P1 (No. 1), 210 atoms in the conventional cell
Cell: a = 8.882 Å, b = 14.814 Å, c = 23.297 Å, α = 89.54 °, β = 89.27 °, γ = 89.84 °
Na: neighbours 5 to 6 O at 2.15–3.01 Å
La: neighbours 7 to 9 O at 2.21–3.17 Å
Sc: neighbours 6 to 7 O at 1.92–2.90 Å
Si: neighbours 4 O at 1.60–1.65 Å
S: neighbours 4 O at 1.44–1.50 Å
O: neighbours 0 to 1 S at 1.44–1.50 Å, 0 to 1 Sc at 1.92–2.90 Å, 0 to 2 La at 2.21–3.17 Å, 0 to 1 Na at 2.15–3.01 Å, 0 to 1 Si at 1.60–1.65 Å
Volume 1021.7 Å³ per formula unit, formation energy -2.446 eV/atom

---

Polymorphs of LaScSi (±7 meV/atom)

A) I4/mmm, 75.4 Å³ per formula unit, relative energy 0 meV/atom; a = 4.336 Å, c = 16.029 Å
   La (0.000, 0.000, 0.324): 5 Si at 3.20–3.29 Å, 4 Sc at 3.56 Å, 8 La at 3.87–4.34 Å
   Sc (0.000, 0.500, 0.000): 4 Si at 2.88 Å, 4 Sc at 3.07 Å, 4 La at 3.56 Å
   Si (0.000, 0.000, 0.118): 4 Sc at 2.88 Å, 5 La at 3.20–3.29 Å

B) I4/mmm, 79.3 Å³ per formula unit, relative energy 402 meV/atom; a = 4.683 Å, c = 14.460 Å
   La (0.000, 0.000, 0.145): 4 Si at 3.14 Å, 5 Sc at 3.36–3.62 Å, 9 La at 4.19–4.68 Å
   Sc (0.000, 0.000, 0.395): 4 Si at 2.79 Å, 1 Sc at 3.03 Å, 5 La at 3.36–3.62 Å
   Si (0.000, 0.500, 0.000): 4 Sc at 2.79 Å, 4 La at 3.14 Å